Relaxed crystal structures (computed, ±0.05 eV/atom)

ReH4SbO7
Space group Pbca (No. 61), 104 atoms in the conventional cell
Cell: a = 5.669 Å, b = 18.141 Å, c = 11.761 Å
Re ×8 at 0.5088 0.9212 0.3727; neighbours 4 O at 1.72–1.76 Å
Sb ×8 at 0.5252 0.0905 0.1578; neighbours 4 O at 1.97–2.45 Å
H ×8 at 0.4942 0.2131 0.0097; neighbours 1 O at 0.99 Å
H ×8 at 0.3011 0.2200 0.1079; neighbours 1 O at 1.00 Å
H ×8 at 0.9362 0.2100 0.1530; neighbours 1 O at 0.98 Å
H ×8 at 0.0352 0.2887 0.1799; neighbours 1 O at 0.97 Å
O ×8 at 0.6332 0.9935 0.2929; neighbours 1 Re at 1.76 Å, 1 Sb at 2.45 Å
O ×8 at 0.7172 0.8799 0.4580; neighbours 1 Re at 1.72 Å
O ×8 at 0.3837 0.8560 0.2847; neighbours 1 Re at 1.72 Å
O ×8 at 0.2894 0.9560 0.4582; neighbours 1 Re at 1.72 Å
O ×8 at 0.3190 0.1310 0.2789; neighbours 2 Sb at 1.97–1.98 Å
O ×8 at 0.4618 0.2008 0.0901; neighbours 2 H at 0.99 Å, 1 Sb at 2.18 Å
O ×8 at 0.0325 0.2503 0.1221; neighbours 2 H at 0.97 Å
Volume 151.2 Å³ per formula unit, formation energy -1.350 eV/atom

H4SO5
Space group P1 (No. 1), 40 atoms in the conventional cell
Cell: a = 6.811 Å, b = 6.897 Å, c = 7.998 Å, α = 88.29 °, β = 81.16 °, γ = 86.61 °
H ×1 at 0.9910 0.2081 0.0319; neighbours 1 O at 0.98 Å
H ×1 at 0.6121 0.1700 0.4026; neighbours 1 O at 0.99 Å
H ×1 at 0.3742 0.6632 0.0996; neighbours 1 O at 0.99 Å
H ×1 at 0.4022 0.8328 0.5829; neighbours 1 O at 0.99 Å
H ×1 at 0.3990 0.3316 0.8894; neighbours 1 O at 1.00 Å
H ×1 at 0.3000 0.1719 0.7876; neighbours 1 O at 1.00 Å
H ×1 at 0.2729 0.4034 0.7295; neighbours 1 O at 1.00 Å
H ×1 at 0.8962 0.8210 0.5787; neighbours 1 O at 1.01 Å
H ×1 at 0.7466 0.6677 0.6883; neighbours 1 O at 1.01 Å
H ×1 at 0.7616 0.8910 0.7588; neighbours 1 O at 0.99 Å
H ×1 at 0.8767 0.6947 0.0814; neighbours 1 O at 1.00 Å
H ×1 at 0.7198 0.8347 0.2022; neighbours 1 O at 1.00 Å
H ×1 at 0.7758 0.6087 0.2670; neighbours 1 O at 1.00 Å
H ×1 at 0.2149 0.1090 0.2437; neighbours 1 O at 0.99 Å
H ×1 at 0.1027 0.1831 0.4318; neighbours 1 O at 1.03 Å
H ×1 at 0.2587 0.3235 0.3089; neighbours 1 O at 1.00 Å
S ×1 at 0.7725 0.3384 0.5457; neighbours 4 O at 1.45–1.56 Å
S ×1 at 0.2205 0.8524 0.9432; neighbours 4 O at 1.44–1.55 Å
S ×1 at 0.2376 0.6626 0.4492; neighbours 4 O at 1.44–1.56 Å
S ×1 at 0.6872 0.1687 0.0530; neighbours 4 O at 1.44–1.56 Å
O ×1 at 0.9237 0.1851 0.5673; neighbours 1 S at 1.46 Å
O ×1 at 0.0660 0.7188 0.9391; neighbours 1 S at 1.44 Å
O ×1 at 0.0841 0.8148 0.4365; neighbours 1 S at 1.45 Å
O ×1 at 0.8714 0.2956 0.0368; neighbours 1 H at 0.98 Å, 1 S at 1.56 Å
O ×1 at 0.5834 0.2374 0.5125; neighbours 1 H at 0.99 Å, 1 S at 1.56 Å
O ×1 at 0.4060 0.7347 0.9900; neighbours 1 H at 0.99 Å, 1 S at 1.55 Å
O ×1 at 0.4301 0.7635 0.4751; neighbours 1 H at 0.99 Å, 1 S at 1.56 Å
O ×1 at 0.5210 0.3074 0.0500; neighbours 1 S at 1.44 Å
O ×1 at 0.8391 0.4597 0.3990; neighbours 1 S at 1.45 Å
O ×1 at 0.1632 0.0044 0.0674; neighbours 1 S at 1.46 Å
O ×1 at 0.1855 0.5316 0.5911; neighbours 1 S at 1.44 Å
O ×1 at 0.7192 0.0333 0.9172; neighbours 1 S at 1.44 Å
O ×1 at 0.7018 0.4461 0.6977; neighbours 1 S at 1.45 Å
O ×1 at 0.2936 0.9372 0.7773; neighbours 1 S at 1.46 Å
O ×1 at 0.2995 0.5604 0.2911; neighbours 1 S at 1.46 Å
O ×1 at 0.6766 0.0646 0.2175; neighbours 1 S at 1.47 Å
O ×1 at 0.2880 0.3095 0.8251; neighbours 3 H at 1.00 Å
O ×1 at 0.7680 0.8086 0.6586; neighbours 3 H at 0.99–1.01 Å
O ×1 at 0.7544 0.6967 0.1686; neighbours 3 H at 1.00 Å
O ×1 at 0.2281 0.1869 0.3425; neighbours 3 H at 0.99–1.03 Å
Volume 92.6 Å³ per formula unit, formation energy -1.258 eV/atom

H4SO5
Space group Pc (No. 7), 40 atoms in the conventional cell
Cell: a = 7.085 Å, b = 7.165 Å, c = 8.537 Å, β = 110.87 °
H ×2 at 0.6200 0.5383 0.1343; neighbours 1 O at 0.99 Å
H ×2 at 0.0880 0.5768 0.0628; neighbours 1 O at 1.01 Å
H ×2 at 0.6402 0.9251 0.7335; neighbours 1 O at 1.00 Å
H ×2 at 0.7627 0.7845 0.8911; neighbours 1 O at 1.00 Å
H ×2 at 0.6277 0.9617 0.9188; neighbours 1 O at 1.00 Å
H ×2 at 0.1318 0.8125 0.6386; neighbours 1 O at 0.99 Å
H ×2 at 0.2443 0.2786 0.5510; neighbours 1 O at 1.01 Å
H ×2 at 0.2537 0.3437 0.7300; neighbours 1 O at 1.00 Å
S ×2 at 0.2858 0.9259 0.4879; neighbours 4 O at 1.44–1.56 Å
S ×2 at 0.7529 0.4106 0.9704; neighbours 4 O at 1.44–1.55 Å
O ×2 at 0.2018 0.2153 0.8629; neighbours 1 S at 1.44 Å
O ×2 at 0.8863 0.7126 0.5941; neighbours 1 S at 1.44 Å
O ×2 at 0.2705 0.8541 0.6553; neighbours 1 H at 0.99 Å, 1 S at 1.56 Å
O ×2 at 0.6547 0.3302 0.8065; neighbours 1 S at 1.44 Å
O ×2 at 0.5047 0.9530 0.5366; neighbours 1 S at 1.47 Å
O ×2 at 0.5755 0.4685 0.0267; neighbours 1 H at 0.99 Å, 1 S at 1.55 Å
O ×2 at 0.1774 0.1009 0.4451; neighbours 1 S at 1.45 Å
O ×2 at 0.8583 0.5866 0.9614; neighbours 1 S at 1.48 Å
O ×2 at 0.7138 0.9148 0.8571; neighbours 3 H at 1.00 Å
O ×2 at 0.2364 0.3941 0.6169; neighbours 3 H at 1.00–1.01 Å
Volume 101.2 Å³ per formula unit, formation energy -1.245 eV/atom

H2S2O7
Space group C2/c (No. 15), 176 atoms in the conventional cell
Cell: a = 11.378 Å, b = 16.395 Å, c = 12.455 Å, β = 111.69 °
H ×8 at 0.3341 0.6566 0.3672; neighbours 1 O at 1.00 Å
H ×8 at 0.2887 0.3420 0.1568; neighbours 1 O at 0.98 Å
H ×8 at 0.1695 0.3382 0.4197; neighbours 1 O at 0.99 Å
H ×8 at 0.0310 0.4410 0.9501; neighbours 1 O at 1.00 Å
S ×8 at 0.2577 0.4402 0.3721; neighbours 4 O at 1.40–1.65 Å
S ×8 at 0.1521 0.5216 0.1598; neighbours 4 O at 1.40–1.60 Å
S ×8 at 0.9856 0.7750 0.8555; neighbours 4 O at 1.42–1.62 Å
S ×8 at 0.8947 0.7388 0.1374; neighbours 3 O at 1.45–1.66 Å
O ×8 at 0.1338 0.4787 0.2681; neighbours 2 S at 1.60–1.65 Å
O ×4 at 0.0000 0.8262 0.7500; neighbours 2 S at 1.62 Å
O ×4 at 0.0000 0.7858 0.2500; neighbours 2 S at 1.66 Å
O ×8 at 0.3148 0.3841 0.3199; neighbours 1 S at 1.42 Å
O ×8 at 0.3237 0.5058 0.4403; neighbours 1 S at 1.40 Å
O ×8 at 0.1830 0.3971 0.4357; neighbours 1 H at 0.99 Å, 1 S at 1.53 Å
O ×8 at 0.1354 0.4591 0.0753; neighbours 1 S at 1.43 Å
O ×8 at 0.0365 0.5771 0.1233; neighbours 1 H at 1.00 Å, 1 S at 1.52 Å
O ×8 at 0.2648 0.5670 0.1993; neighbours 1 S at 1.40 Å
O ×8 at 0.1101 0.7597 0.9356; neighbours 1 S at 1.42 Å
O ×8 at 0.9027 0.7088 0.8075; neighbours 1 S at 1.42 Å
O ×8 at 0.9278 0.8405 0.9063; neighbours 1 H at 1.00 Å, 1 S at 1.51 Å
O ×8 at 0.4786 0.4799 0.1978; neighbours 1 O at 1.21 Å
O ×8 at 0.3113 0.3177 0.0951; neighbours 1 H at 0.98 Å, 1 S at 1.57 Å
O ×8 at 0.8281 0.6823 0.1847; neighbours 1 S at 1.45 Å
Volume 134.9 Å³ per formula unit, formation energy -1.157 eV/atom

H2SO4
Space group Cc (No. 9), 28 atoms in the conventional cell
Cell: a = 8.147 Å, b = 4.596 Å, c = 8.446 Å, β = 116.99 °
H ×4 at 0.0839 0.3824 0.6042; neighbours 1 O at 0.99 Å
H ×4 at 0.2643 0.9883 0.8753; neighbours 1 O at 0.98 Å
S ×4 at 0.9812 0.0977 0.7377; neighbours 4 O at 1.42–1.56 Å
O ×4 at 0.0145 0.2850 0.8827; neighbours 1 S at 1.42 Å
O ×4 at 0.9680 0.2784 0.5763; neighbours 1 H at 0.99 Å, 1 S at 1.56 Å
O ×4 at 0.1507 0.9001 0.7858; neighbours 1 H at 0.98 Å, 1 S at 1.55 Å
O ×4 at 0.3257 0.4107 0.6682; neighbours 1 S at 1.42 Å
Volume 70.5 Å³ per formula unit, formation energy -1.271 eV/atom

H4SO5
Space group P2_12_12_1 (No. 19), 40 atoms in the conventional cell
Cell: a = 6.538 Å, b = 6.932 Å, c = 7.941 Å
H ×4 at 0.1137 0.6082 0.0729; neighbours 1 O at 0.98 Å
H ×4 at 0.2495 0.0965 0.7861; neighbours 1 O at 1.00 Å
H ×4 at 0.1219 0.9473 0.9076; neighbours 1 O at 1.01 Å
H ×4 at 0.2075 0.8733 0.7206; neighbours 1 O at 0.99 Å
S ×4 at 0.3069 0.4243 0.9383; neighbours 4 O at 1.44–1.56 Å
O ×4 at 0.2755 0.3310 0.7760; neighbours 1 S at 1.46 Å
O ×4 at 0.4822 0.5538 0.9372; neighbours 1 S at 1.46 Å
O ×4 at 0.3128 0.2898 0.0763; neighbours 1 S at 1.44 Å
O ×4 at 0.1124 0.5530 0.9587; neighbours 1 H at 0.98 Å, 1 S at 1.56 Å
O ×4 at 0.2321 0.9584 0.8187; neighbours 3 H at 0.99–1.01 Å
Volume 90.0 Å³ per formula unit, formation energy -1.262 eV/atom

H30S2O21
Space group Cm (No. 8), 106 atoms in the conventional cell
Cell: a = 6.191 Å, b = 26.851 Å, c = 5.870 Å, β = 111.99 °
H ×4 at 0.3319 0.9191 0.8365; neighbours 1 O at 0.98 Å
H ×4 at 0.1209 0.9035 0.9084; neighbours 1 O at 0.98 Å
H ×2 at 0.9022 0.0000 0.4559; neighbours 1 O at 0.99 Å
H ×4 at 0.0516 0.9676 0.7046; neighbours 1 O at 1.04 Å
H ×4 at 0.7846 0.9707 0.0739; neighbours 1 O at 0.98 Å
H ×4 at 0.5824 0.8977 0.3404; neighbours 1 O at 0.98 Å
H ×4 at 0.5843 0.9230 0.5847; neighbours 1 O at 0.97 Å
H ×4 at 0.3909 0.9686 0.2821; neighbours 1 O at 1.03 Å
H ×2 at 0.1350 0.0000 0.1874; neighbours 1 O at 1.00 Å
H ×4 at 0.4068 0.8274 0.5924; neighbours 1 O at 0.98 Å
H ×4 at 0.1724 0.8450 0.3818; neighbours 1 O at 0.98 Å
H ×4 at 0.7123 0.7823 0.1702; neighbours 1 O at 0.97 Å
H ×4 at 0.7615 0.7281 0.2762; neighbours 1 O at 0.98 Å
H ×4 at 0.3973 0.6937 0.7533; neighbours 1 O at 1.00 Å
H ×4 at 0.6075 0.7019 0.6444; neighbours 1 O at 1.01 Å
H ×4 at 0.6240 0.7306 0.9110; neighbours 1 O at 1.05 Å
S ×4 at 0.7521 0.8715 0.0002; neighbours 4 O at 1.47–1.49 Å
O ×4 at 0.1623 0.9193 0.7801; neighbours 2 H at 0.98 Å
O ×2 at 0.9587 0.0000 0.6383; neighbours 3 H at 0.99–1.04 Å
O ×2 at 0.3696 0.5000 0.1643; neighbours 2 H at 0.98 Å
O ×4 at 0.5436 0.9279 0.4096; neighbours 2 H at 0.97 Å
O ×2 at 0.8005 0.5000 0.1981; neighbours 3 H at 1.00–1.03 Å
O ×4 at 0.2480 0.8173 0.4908; neighbours 2 H at 0.98 Å
O ×4 at 0.7686 0.7497 0.1448; neighbours 2 H at 0.97 Å
O ×4 at 0.0158 0.7825 0.7367; neighbours 3 H at 1.00–1.05 Å
O ×4 at 0.6607 0.8497 0.1748; neighbours 1 S at 1.47 Å
O ×4 at 0.0048 0.8795 0.1145; neighbours 1 S at 1.47 Å
O ×4 at 0.6987 0.8385 0.7835; neighbours 1 S at 1.48 Å
O ×4 at 0.6360 0.9202 0.9105; neighbours 1 S at 1.49 Å
Volume 452.4 Å³ per formula unit, formation energy -1.179 eV/atom

H18SO12
Space group Cc (No. 9), 124 atoms in the conventional cell
Cell: a = 10.465 Å, b = 10.444 Å, c = 11.753 Å, β = 115.35 °
H ×4 at 0.5826 0.2627 0.4037; neighbours 1 O at 0.98 Å
H ×4 at 0.5528 0.3913 0.4540; neighbours 1 O at 0.98 Å
H ×4 at 0.4134 0.7371 0.0975; neighbours 1 O at 0.98 Å
H ×4 at 0.2604 0.7911 0.0449; neighbours 1 O at 0.98 Å
H ×4 at 0.2470 0.8838 0.4684; neighbours 1 O at 1.05 Å
H ×4 at 0.3956 0.8584 0.4517; neighbours 1 O at 1.01 Å
H ×4 at 0.3032 0.9865 0.3893; neighbours 1 O at 1.01 Å
H ×4 at 0.6954 0.0101 0.1083; neighbours 1 O at 1.01 Å
H ×4 at 0.7966 0.9472 0.0500; neighbours 1 O at 1.01 Å
H ×4 at 0.7625 0.1042 0.0311; neighbours 1 O at 1.06 Å
H ×4 at 0.4139 0.1323 0.2642; neighbours 1 O at 0.98 Å
H ×4 at 0.4697 0.2329 0.1983; neighbours 1 O at 0.98 Å
H ×4 at 0.5429 0.7545 0.3056; neighbours 1 O at 0.98 Å
H ×4 at 0.6078 0.9406 0.7415; neighbours 1 O at 0.98 Å
H ×4 at 0.7652 0.9892 0.8011; neighbours 1 O at 0.98 Å
H ×4 at 0.2126 0.9907 0.6955; neighbours 1 O at 0.98 Å
H ×4 at 0.1921 0.8634 0.7574; neighbours 1 O at 0.98 Å
H ×4 at 0.6100 0.1607 0.7366; neighbours 1 O at 0.98 Å
S ×4 at 0.4983 0.6315 0.5004; neighbours 4 O at 1.47 Å
O ×4 at 0.6251 0.3253 0.4717; neighbours 2 H at 0.98 Å
O ×4 at 0.3187 0.7273 0.0285; neighbours 2 H at 0.98 Å
O ×4 at 0.3359 0.9271 0.4647; neighbours 3 H at 1.01–1.05 Å
O ×4 at 0.7207 0.0130 0.0344; neighbours 3 H at 1.01–1.06 Å
O ×4 at 0.5005 0.1698 0.2663; neighbours 2 H at 0.98 Å
O ×4 at 0.5696 0.7548 0.2355; neighbours 2 H at 0.98 Å
O ×4 at 0.2589 0.0664 0.2680; neighbours 2 H at 0.98 Å
O ×4 at 0.6725 0.9978 0.2301; neighbours 2 H at 0.98 Å
O ×4 at 0.9355 0.0226 0.4156; neighbours 1 S at 1.47 Å
O ×4 at 0.1486 0.1064 0.5795; neighbours 1 S at 1.47 Å
O ×4 at 0.4853 0.7502 0.4274; neighbours 1 S at 1.48 Å
O ×4 at 0.4210 0.6506 0.5794; neighbours 1 S at 1.48 Å
Volume 290.2 Å³ per formula unit, formation energy -1.169 eV/atom